Crystal structures (calculated, machine-learned potential, ±0.03 eV per atom)

Li4Co5O9F
Space group Cm (No. 8), 38 atoms in the conventional cell
Cell: a = 9.502 Å, b = 2.797 Å, c = 12.320 Å, β = 103.37 °
Li ×2 at 0.6940 0.5000 0.3959
Li ×2 at 0.4015 0.0000 0.8012
Li ×2 at 0.0912 0.5000 0.1768
Li ×2 at 0.7962 0.0000 0.5972
Co ×2 at 0.5995 0.5000 0.7012
Co ×2 at 0.3058 0.0000 0.1033
Co ×2 at 0.4967 0.0000 0.5020
Co ×2 at 0.6941 0.0000 0.9003
Co ×2 at 0.3986 0.5000 0.3022
O ×2 at 0.6329 0.5000 0.5546
O ×2 at 0.5672 0.5000 0.8475
O ×2 at 0.2648 0.0000 0.2447
O ×2 at 0.4634 0.0000 0.6507
O ×2 at 0.5326 0.0000 0.3572
O ×2 at 0.7357 0.0000 0.7551
O ×2 at 0.4386 0.5000 0.1595
O ×2 at 0.1767 0.5000 0.0480
O ×2 at 0.3603 0.5000 0.4495
F ×2 at 0.8405 0.5000 0.9482
Volume 159.3 Å³ per formula unit, formation energy -32.69 eV per formula unit

---

Li2Co4OF8
Space group Cc (No. 9), 60 atoms in the conventional cell
Cell: a = 9.031 Å, b = 5.087 Å, c = 13.895 Å, β = 90.75 °
Li ×4 at 0.0005 0.0089 0.8456
Li ×4 at 0.4934 0.4738 0.6383
Co ×4 at 0.3292 0.0145 0.6824
Co ×4 at 0.3371 0.9988 0.9833
Co ×4 at 0.1679 0.5081 0.8155
Co ×4 at 0.1726 0.5287 0.0289
O ×4 at 0.3342 0.7222 0.0806
F ×4 at 0.4993 0.8031 0.2525
F ×4 at 0.4861 0.8206 0.5840
F ×4 at 0.3434 0.3292 0.2539
F ×4 at 0.3213 0.3500 0.9158
F ×4 at 0.1748 0.8297 0.5855
F ×4 at 0.1519 0.1591 0.7534
F ×4 at 0.1641 0.1803 0.4122
F ×4 at 0.0238 0.3633 0.9181
Volume 159.6 Å³ per formula unit, formation energy -34.98 eV per formula unit

---

Li6Co2OF11
Space group C2 (No. 5), 40 atoms in the conventional cell
Cell: a = 9.317 Å, b = 4.982 Å, c = 8.331 Å, β = 108.74 °
Li ×4 at 0.3457 0.8969 0.9553
Li ×4 at 0.3466 0.3457 0.4449
Li ×4 at 0.4278 0.8728 0.3154
Co ×4 at 0.6123 0.3728 0.1919
O ×2 at 0.5000 0.5286 0.0000
F ×4 at 0.2434 0.7340 0.0907
F ×4 at 0.2524 0.2290 0.6093
F ×4 at 0.2311 0.1731 0.2350
F ×4 at 0.5030 0.5136 0.3189
F ×4 at 0.4925 0.0549 0.8445
F ×2 at 0.5000 0.0775 0.5000
Volume 183.1 Å³ per formula unit, formation energy -52.19 eV per formula unit

Crystal structure (±3 kJ/mol per atom)

Li4Co7O2F14
Space group C2/m (No. 12), 54 atoms in the conventional cell
Cell: a = 10.026 Å, b = 6.059 Å, c = 10.630 Å, β = 109.84 °
Li ×4 at 0.0808 0.5000 0.7032; neighbours 4 F at 1.87–1.92 Å
Li ×4 at 0.9251 0.0000 0.7906; neighbours 3 F at 1.93–1.99 Å, 1 O at 1.97 Å
Co ×4 at 0.7500 0.7500 0.5000; neighbours 2 O at 1.95 Å, 4 F at 2.13–2.19 Å
Co ×4 at 0.7696 0.5000 0.7612; neighbours 6 F at 1.97–2.10 Å
Co ×2 at 0.0000 0.0000 0.5000; neighbours 2 O at 1.95 Å, 4 F at 2.15 Å
Co ×4 at 0.7500 0.7500 0.0000; neighbours 6 F at 2.01–2.08 Å
O ×4 at 0.6369 0.5000 0.4061; neighbours 3 Co at 1.95 Å, 1 Li at 1.97 Å
F ×4 at 0.6189 0.0000 0.3660; neighbours 1 Li at 1.88 Å, 3 Co at 2.03–2.19 Å
F ×8 at 0.1367 0.2323 0.6372; neighbours 1 Li at 1.92 Å, 3 Co at 2.07–2.15 Å
F ×8 at 0.6388 0.7446 0.1276; neighbours 1 Li at 1.93 Å, 2 Co at 1.97–2.03 Å
F ×4 at 0.1389 0.5000 0.8895; neighbours 1 Li at 1.87 Å, 2 Co at 2.01 Å
F ×4 at 0.6356 0.5000 0.8756; neighbours 1 Li at 1.99 Å, 3 Co at 2.08–2.10 Å
Volume 303.7 Å³ per formula unit, formation energy −6102 kJ/mol